Relaxed crystal structures (computed, ±0.05 eV/atom)

TmCuSn
Space group P6_3mc (No. 186), 6 atoms in the conventional cell
Cell: a = 4.453 Å, c = 7.133 Å
Tm ×2 at 0.0000 0.0000 0.0157; neighbours 6 Cu at 2.88–3.43 Å, 6 Sn at 3.04–3.22 Å, 8 Tm at 3.57–4.45 Å
Cu ×2 at 0.6667 0.3333 0.6963; neighbours 4 Sn at 2.65–2.91 Å, 6 Tm at 2.88–3.43 Å
Sn ×2 at 0.6667 0.3333 0.2879; neighbours 4 Cu at 2.65–2.91 Å, 6 Tm at 3.04–3.22 Å
Volume 61.2 Å³ per formula unit, formation energy -0.714 eV/atom
Same arrangement of atoms: DyCuSn, ErAuSn, LaAuSn, NdAuPb

TlSn2I5
Space group I4/mcm (No. 140), 32 atoms in the conventional cell
Cell: a = 8.695 Å, c = 15.040 Å
Tl ×4 at 0.0000 0.0000 0.2500; neighbours 10 I at 3.66–3.76 Å
Sn ×8 at 0.1711 0.6711 0.0000; neighbours 8 I at 2.99–3.57 Å
I ×4 at 0.5000 0.5000 0.5000; neighbours 4 Sn at 3.22 Å, 2 Tl at 3.76 Å
I ×16 at 0.6581 0.1581 0.1416; neighbours 3 Sn at 2.99–3.57 Å, 2 Tl at 3.66 Å
Volume 284.3 Å³ per formula unit, formation energy -0.562 eV/atom
Same arrangement of atoms: InSn2I5, CsPb2Cl5, InSn2Br5, KSn2Cl5

Na2CaHfP2SO12
Space group Cc (No. 9), 76 atoms in the conventional cell
Cell: a = 15.501 Å, b = 8.979 Å, c = 9.089 Å, β = 125.32 °
Na ×4 at 0.1842 0.5736 0.2532; neighbours 7 O at 2.35–2.59 Å
Na ×4 at 0.7745 0.7476 0.5078; neighbours 6 O at 2.31–2.83 Å
Ca ×4 at 0.3927 0.2411 0.9254; neighbours 6 O at 2.16–2.38 Å
Hf ×4 at 0.5977 0.7517 0.0616; neighbours 6 O at 2.01–2.20 Å
P ×4 at 0.0138 0.4623 0.2657; neighbours 4 O at 1.50–1.58 Å
P ×4 at 0.8409 0.8908 0.2254; neighbours 4 O at 1.50–1.58 Å
S ×4 at 0.6364 0.4145 0.2493; neighbours 4 O at 1.44–1.49 Å
O ×4 at 0.9928 0.5821 0.1345; neighbours 1 P at 1.50 Å, 1 Ca at 2.16 Å, 1 Na at 2.50 Å
O ×4 at 0.0304 0.8969 0.0913; neighbours 1 S at 1.44 Å, 1 Ca at 2.25 Å
O ×4 at 0.8188 0.8498 0.0470; neighbours 1 P at 1.50 Å, 1 Ca at 2.23 Å, 1 Na at 2.35 Å
O ×4 at 0.0815 0.4599 0.9562; neighbours 1 P at 1.58 Å, 1 Hf at 2.05 Å, 1 Na at 2.43 Å
O ×4 at 0.9502 0.1745 0.8860; neighbours 1 P at 1.58 Å, 1 Hf at 2.01 Å
O ×4 at 0.1452 0.1306 0.9153; neighbours 1 S at 1.49 Å, 1 Hf at 2.15 Å
O ×4 at 0.9193 0.6169 0.7344; neighbours 1 P at 1.50 Å, 1 Ca at 2.29 Å, 1 Na at 2.31 Å
O ×4 at 0.3331 0.4420 0.7391; neighbours 1 P at 1.52 Å, 1 Ca at 2.27 Å, 2 Na at 2.39–2.47 Å
O ×4 at 0.2114 0.1714 0.7350; neighbours 1 S at 1.46 Å, 2 Na at 2.35–2.83 Å, 1 Ca at 2.38 Å
O ×4 at 0.0885 0.3469 0.2610; neighbours 1 P at 1.57 Å, 1 Hf at 2.08 Å, 2 Na at 2.54–2.58 Å
O ×4 at 0.6646 0.5753 0.2675; neighbours 1 S at 1.49 Å, 1 Hf at 2.20 Å, 1 Na at 2.40 Å
O ×4 at 0.7565 0.8166 0.2442; neighbours 1 P at 1.56 Å, 1 Hf at 2.11 Å, 2 Na at 2.33–2.59 Å
Volume 258.1 Å³ per formula unit, formation energy -2.712 eV/atom

NaAlSi2O6
Space group C2/c (No. 15), 40 atoms in the conventional cell
Cell: a = 9.390 Å, b = 8.530 Å, c = 5.208 Å, β = 107.63 °
Na ×4 at 0.0000 0.6998 0.7500; neighbours 8 O at 2.34–2.73 Å
Al ×4 at 0.0000 0.0934 0.7500; neighbours 6 O at 1.85–1.98 Å
Si ×8 at 0.7908 0.4065 0.7287; neighbours 4 O at 1.59–1.64 Å
O ×8 at 0.8542 0.5074 0.0070; neighbours 2 Si at 1.63 Å, 2 Na at 2.36–2.73 Å
O ×8 at 0.8610 0.7640 0.2943; neighbours 1 Si at 1.59 Å, 1 Al at 1.85 Å, 1 Na at 2.40 Å
O ×8 at 0.6091 0.4237 0.6286; neighbours 1 Si at 1.63 Å, 2 Al at 1.93–1.98 Å, 1 Na at 2.34 Å
Volume 99.4 Å³ per formula unit, formation energy -3.166 eV/atom

PrRu2B2
Space group Fddd (No. 70), 40 atoms in the conventional cell, origin choice 2
Cell: a = 6.491 Å, b = 9.061 Å, c = 9.961 Å
Pr ×8 at 0.8750 0.8750 0.8750; neighbours 6 B at 2.87–3.03 Å, 10 Ru at 3.01–3.62 Å, 4 Pr at 3.74 Å
B ×16 at 0.3750 0.0580 0.8750; neighbours 4 Ru at 2.07–2.14 Å, 3 Pr at 2.87–3.03 Å
Ru ×16 at 0.6250 0.1250 0.9884; neighbours 4 B at 2.07–2.14 Å, 3 Ru at 2.72–2.80 Å, 5 Pr at 3.01–3.62 Å
Volume 73.2 Å³ per formula unit, formation energy -0.486 eV/atom

LiCaO3
Space group Pm-3m (No. 221), 5 atoms in the conventional cell
Cell: a = 3.724 Å
Li ×1 at 0.0000 0.0000 0.0000; neighbours 6 O at 1.86 Å
Ca ×1 at 0.5000 0.5000 0.5000; neighbours 12 O at 2.63 Å
O ×3 at 0.0000 0.0000 0.5000; neighbours 2 Li at 1.86 Å, 4 Ca at 2.63 Å
Volume 51.6 Å³ per formula unit, formation energy -1.302 eV/atom
Same arrangement of atoms: RbSmO3, EuOsO3, NpSiO3, YbReO3